## Crystal structures (computed, ±0.03 eV/atom)

### Ba2YMo3O8
Space group P4/mmm (No. 123), 14 atoms in the conventional cell
Cell: a = 4.036 Å, c = 11.411 Å
Ba ×2 at 0.5000 0.5000 0.1793; neighbours 12 O at 2.86–3.00 Å
Y ×1 at 0.5000 0.5000 0.5000; neighbours 8 O at 2.48 Å
Mo ×2 at 0.0000 0.0000 0.4005; neighbours 5 O at 2.04–2.66 Å, 1 Mo at 2.27 Å
Mo ×1 at 0.0000 0.0000 0.0000; neighbours 6 O at 1.91–2.02 Å
O ×4 at 0.0000 0.5000 0.3740; neighbours 2 Mo at 2.04 Å, 2 Y at 2.48 Å, 2 Ba at 3.00 Å
O ×2 at 0.5000 0.0000 0.0000; neighbours 2 Mo at 2.02 Å, 4 Ba at 2.87 Å
O ×2 at 0.0000 0.0000 0.1677; neighbours 2 Mo at 1.91–2.66 Å, 4 Ba at 2.86 Å
Volume 185.9 Å³ per formula unit, formation energy -2.575 eV/atom
Same arrangement of atoms: Ba2YW3O8

### BaY2Mo4O16
Space group C2/c (No. 15), 92 atoms in the conventional cell
Cell: a = 5.186 Å, b = 12.480 Å, c = 19.271 Å, β = 91.97 °
Ba ×4 at 0.5000 0.0345 0.2500; neighbours 10 O at 2.65–3.11 Å
Y ×8 at 0.5026 0.1480 0.4684; neighbours 8 O at 2.29–2.42 Å
Mo ×8 at 0.5131 0.4408 0.0917; neighbours 5 O at 1.71–2.54 Å
Mo ×8 at 0.9949 0.2438 0.1476; neighbours 4 O at 1.72–1.84 Å
O ×8 at 0.6607 0.3291 0.0444; neighbours 1 Mo at 1.85 Å, 2 Y at 2.36–2.42 Å
O ×8 at 0.8288 0.2617 0.4331; neighbours 1 Mo at 1.84 Å, 2 Y at 2.33–2.35 Å
O ×8 at 0.6249 0.4177 0.3304; neighbours 1 Mo at 1.71 Å, 1 Ba at 2.92 Å
O ×8 at 0.7288 0.4510 0.6036; neighbours 1 Mo at 1.76 Å, 1 Y at 2.35 Å, 1 Ba at 3.11 Å
O ×8 at 0.7353 0.1500 0.1339; neighbours 1 Mo at 1.80 Å, 1 Y at 2.29 Å, 1 Ba at 2.96 Å
O ×8 at 0.7566 0.4830 0.4650; neighbours 1 Mo at 1.82 Å, 2 Y at 2.40–2.42 Å
O ×8 at 0.8645 0.3656 0.1724; neighbours 2 Mo at 1.74–2.54 Å, 1 Ba at 2.66 Å
O ×8 at 0.7913 0.2001 0.2885; neighbours 1 Mo at 1.72 Å, 1 Ba at 2.65 Å
Volume 311.6 Å³ per formula unit, formation energy -2.685 eV/atom

### Ba2YMoO6
Space group Fm-3m (No. 225), 40 atoms in the conventional cell
Cell: a = 8.357 Å
Ba ×8 at 0.7500 0.2500 0.2500; neighbours 12 O at 2.96 Å
Y ×4 at 0.0000 0.0000 0.0000; neighbours 6 O at 2.22 Å
Mo ×4 at 0.0000 0.5000 0.0000; neighbours 6 O at 1.96 Å
O ×24 at 0.7348 0.0000 0.0000; neighbours 1 Mo at 1.96 Å, 1 Y at 2.22 Å, 4 Ba at 2.96 Å
Volume 145.9 Å³ per formula unit, formation energy -3.103 eV/atom
Same arrangement of atoms: Sr2CrMoO6, Cs2CuBiBr6, Na2CuScF6, Sr2NiIrO6

### Ba2YbMoO6
Space group Fm-3m (No. 225), 40 atoms in the conventional cell
Cell: a = 8.301 Å
Ba ×8 at 0.7500 0.7500 0.2500; neighbours 12 O at 2.94 Å
Yb ×4 at 0.5000 0.0000 0.0000; neighbours 6 O at 2.19 Å
Mo ×4 at 0.5000 0.0000 0.5000; neighbours 6 O at 1.96 Å
O ×24 at 0.2366 0.0000 0.0000; neighbours 1 Mo at 1.96 Å, 1 Yb at 2.19 Å, 4 Ba at 2.94 Å
Volume 143.0 Å³ per formula unit, formation energy -3.047 eV/atom
Same arrangement of atoms: CsRb2DyCl6, Sr2NiPrO6, Ca2NiTbO6, Cs2LiGdCl6

### BaZnMo4O8
Space group P-1 (No. 2), 14 atoms in the conventional cell
Cell: a = 5.317 Å, b = 5.389 Å, c = 6.792 Å, α = 90.03 °, β = 92.39 °, γ = 111.09 °
Ba ×1 at 0.0000 0.0000 0.0000; neighbours 12 O at 2.59–3.49 Å
Zn ×1 at 0.0000 0.0000 0.5000; neighbours 6 O at 2.06–2.22 Å
Mo ×2 at 0.3518 0.6011 0.2888; neighbours 4 O at 1.88–2.20 Å, 1 Mo at 2.45 Å
Mo ×2 at 0.6229 0.3170 0.2783; neighbours 4 O at 1.83–2.12 Å, 1 Mo at 2.45 Å
O ×2 at 0.0218 0.3256 0.3288; neighbours 2 Mo at 1.88–2.12 Å, 1 Zn at 2.08 Å, 1 Ba at 2.81 Å
O ×2 at 0.3484 0.0054 0.3278; neighbours 2 Mo at 1.83–2.20 Å, 1 Zn at 2.22 Å, 1 Ba at 2.83 Å
O ×2 at 0.7509 0.7299 0.2952; neighbours 2 Mo at 1.98–2.08 Å, 1 Zn at 2.06 Å, 1 Ba at 2.59 Å
O ×2 at 0.3007 0.6840 0.0087; neighbours 2 Mo at 1.98–2.01 Å, 3 Ba at 2.72–3.49 Å
Volume 181.4 Å³ per formula unit, formation energy -1.631 eV/atom

### Ba2Mo6S9
Space group P6_3mc (No. 186), 68 atoms in the conventional cell
Cell: a = 10.646 Å, c = 14.228 Å
Ba ×6 at 0.8123 0.6246 0.2449; neighbours 10 S at 3.07–3.49 Å
Ba ×2 at 0.0000 0.0000 0.9412; neighbours 9 S at 3.38–3.62 Å
Mo ×6 at 0.7580 0.5159 0.8619; neighbours 5 S at 2.32–2.50 Å, 2 Mo at 2.67 Å
Mo ×6 at 0.7585 0.5170 0.6393; neighbours 5 S at 2.31–2.58 Å, 2 Mo at 2.69 Å
Mo ×6 at 0.5827 0.4173 0.0114; neighbours 5 S at 2.41–2.52 Å, 4 Mo at 2.67 Å
Mo ×6 at 0.5830 0.4170 0.4887; neighbours 5 S at 2.41–2.52 Å, 4 Mo at 2.67–2.69 Å
S ×6 at 0.8660 0.7320 0.7554; neighbours 2 Mo at 2.50–2.58 Å, 3 Ba at 3.09–3.62 Å
S ×6 at 0.8205 0.6411 0.0125; neighbours 3 Mo at 2.43–2.46 Å, 2 Ba at 3.31–3.46 Å
S ×6 at 0.8202 0.6403 0.4871; neighbours 3 Mo at 2.45 Å, 2 Ba at 3.38–3.45 Å
S ×6 at 0.5137 0.4863 0.6368; neighbours 4 Mo at 2.46–2.52 Å, 2 Ba at 3.42 Å
S ×6 at 0.5134 0.4866 0.8633; neighbours 4 Mo at 2.46–2.52 Å, 2 Ba at 3.49 Å
S ×2 at 0.6667 0.3333 0.7502; neighbours 6 Mo at 2.31 Å
S ×2 at 0.6667 0.3333 0.1409; neighbours 3 Mo at 2.41 Å, 3 Ba at 3.07 Å
S ×2 at 0.6667 0.3333 0.3584; neighbours 3 Mo at 2.41 Å, 3 Ba at 3.13 Å
Volume 349.1 Å³ per formula unit, formation energy -1.203 eV/atom